# Relaxed crystal structures (computed, from a machine-learned potential, ±0.05 eV per atom)

### LiMnCPO7
Space group P1 (No. 1), 44 atoms in the conventional cell
Cell: a = 6.025 Å, b = 9.567 Å, c = 9.826 Å, α = 64.08 °, β = 86.27 °, γ = 83.00 °
Li ×1 at 0.0017 0.7859 0.2655
Li ×1 at 0.4863 0.7990 0.7074
Li ×1 at 0.5015 0.2068 0.2866
Li ×1 at 0.5168 0.1878 0.8023
Mn ×1 at 0.2318 0.6594 0.0683
Mn ×1 at 0.2292 0.6627 0.5686
Mn ×1 at 0.7660 0.3389 0.4252
Mn ×1 at 0.7673 0.3402 0.9257
P ×1 at 0.7510 0.5692 0.0774
P ×1 at 0.7527 0.5691 0.5756
P ×1 at 0.2392 0.4318 0.4186
P ×1 at 0.2432 0.4299 0.9167
C ×1 at 0.2681 0.9265 0.4061
C ×1 at 0.2612 0.9239 0.9124
C ×1 at 0.7527 0.0771 0.0989
C ×1 at 0.7204 0.0766 0.5885
O ×1 at 0.1983 0.8647 0.0552
O ×1 at 0.2228 0.8696 0.5529
O ×1 at 0.7629 0.9423 0.1928
O ×1 at 0.2697 0.8118 0.3646
O ×1 at 0.6880 0.9429 0.6710
O ×1 at 0.2868 0.8096 0.8686
O ×1 at 0.9255 0.6861 0.0310
O ×1 at 0.5329 0.6494 0.1093
O ×1 at 0.9274 0.6888 0.5196
O ×1 at 0.5378 0.6552 0.6072
O ×1 at 0.1588 0.5812 0.2797
O ×1 at 0.7180 0.5261 0.4463
O ×1 at 0.1712 0.5797 0.7772
O ×1 at 0.7203 0.5280 0.9447
O ×1 at 0.2803 0.4699 0.0482
O ×1 at 0.8253 0.4199 0.2175
O ×1 at 0.2773 0.4735 0.5487
O ×1 at 0.8285 0.4241 0.7167
O ×1 at 0.0678 0.3120 0.4669
O ×1 at 0.4551 0.3515 0.3816
O ×1 at 0.4602 0.3469 0.8828
O ×1 at 0.0700 0.3120 0.9645
O ×1 at 0.7105 0.1999 0.1291
O ×1 at 0.3046 0.0591 0.3237
O ×1 at 0.7046 0.1928 0.6284
O ×1 at 0.2955 0.0581 0.8335
O ×1 at 0.7738 0.1319 0.4431
O ×1 at 0.7849 0.1281 0.9513
Volume 126.4 Å³ per formula unit, formation energy -22.31 eV per formula unit

### NaMg14Sb
Space group Amm2 (No. 38), 32 atoms in the conventional cell
Cell: a = 10.389 Å, b = 6.362 Å, c = 11.156 Å
Na ×2 at 0.5000 0.5000 0.6661
Mg ×2 at 0.0000 0.5000 0.6671
Mg ×2 at 0.0000 0.0000 0.6692
Mg ×4 at 0.5000 0.7550 0.4150
Mg ×4 at 0.0000 0.7482 0.4178
Mg ×8 at 0.2466 0.7506 0.5822
Mg ×4 at 0.2448 0.0000 0.3349
Mg ×4 at 0.2539 0.5000 0.3352
Sb ×2 at 0.5000 0.0000 0.6622
Volume 368.7 Å³ per formula unit, formation energy -0.44 eV per formula unit


# Relaxed crystal structures (±1.2 kcal/mol per atom)

### Ti2Sb2O7
Space group P2_1 (No. 4), 44 atoms in the conventional cell
Cell: a = 7.858 Å, b = 5.550 Å, c = 12.889 Å, β = 99.00 °
Ti ×2 at 0.5622 0.7537 0.8246; neighbours 6 O at 1.83–2.20 Å
Ti ×2 at 0.5234 0.2533 0.6204; neighbours 6 O at 1.72–2.31 Å
Ti ×2 at 0.9010 0.2666 0.1702; neighbours 6 O at 1.82–2.10 Å
Ti ×2 at 0.9608 0.7541 0.3804; neighbours 6 O at 1.72–2.30 Å
Sb ×2 at 0.7301 0.2057 0.4299; neighbours 4 O at 2.06–2.14 Å
Sb ×2 at 0.6740 0.7739 0.0620; neighbours 4 O at 2.02–2.23 Å
Sb ×2 at 0.7929 0.6928 0.6461; neighbours 4 O at 2.02–2.36 Å
Sb ×2 at 0.8441 0.1625 0.9001; neighbours 4 O at 2.07–2.16 Å
O ×2 at 0.5483 0.0276 0.7135; neighbours 2 Ti at 1.72–2.08 Å
O ×2 at 0.6095 0.0063 0.9283; neighbours 1 Ti at 1.93 Å, 2 Sb at 2.12–2.15 Å
O ×2 at 0.6755 0.2383 0.1857; neighbours 2 Ti at 1.82–1.85 Å
O ×2 at 0.7204 0.8379 0.3840; neighbours 2 Ti at 1.95 Å, 1 Sb at 2.12 Å
O ×2 at 0.6180 0.5518 0.9368; neighbours 1 Ti at 1.83 Å, 1 Sb at 2.02 Å
O ×2 at 0.4749 0.5731 0.5052; neighbours 2 Ti at 1.90–2.31 Å, 1 Sb at 2.06 Å
O ×2 at 0.6050 0.5348 0.7152; neighbours 2 Ti at 1.93–2.02 Å, 1 Sb at 2.04 Å
O ×2 at 0.8914 0.5422 0.0847; neighbours 1 Ti at 1.88 Å, 2 Sb at 2.12–2.16 Å
O ×2 at 0.9395 0.5111 0.2960; neighbours 2 Ti at 1.72–2.10 Å
O ×2 at 0.8349 0.8332 0.8207; neighbours 2 Sb at 2.09–2.36 Å, 2 Ti at 2.09–2.20 Å
O ×2 at 0.7740 0.3275 0.5897; neighbours 2 Ti at 2.10 Å, 2 Sb at 2.14 Å
O ×2 at 0.8844 0.0404 0.0536; neighbours 1 Ti at 1.95 Å, 2 Sb at 2.07–2.23 Å
O ×2 at 0.9735 0.0855 0.4889; neighbours 2 Ti at 1.93–2.30 Å, 1 Sb at 2.06 Å
O ×2 at 0.9941 0.0260 0.2788; neighbours 2 Ti at 1.99–2.04 Å, 1 Sb at 2.02 Å
Volume 138.8 Å³ per formula unit, formation energy −608 kcal/mol

### LiHo3
Space group I4/mmm (No. 139), 8 atoms in the conventional cell
Cell: a = 4.732 Å, c = 10.049 Å
Li ×2 at 0.5000 0.5000 0.5000; neighbours 12 Ho at 3.35–3.45 Å
Ho ×4 at 0.5000 0.0000 0.7500; neighbours 12 Ho at 3.35–4.73 Å, 4 Li at 3.45 Å
Ho ×2 at 0.0000 0.0000 0.5000; neighbours 4 Li at 3.35 Å, 12 Ho at 3.45–4.73 Å
Volume 112.5 Å³ per formula unit, formation energy 19 kcal/mol

### Nb2OF8
Space group P2/c (No. 13), 44 atoms in the conventional cell
Cell: a = 8.967 Å, b = 5.028 Å, c = 14.963 Å, β = 103.81 °
Nb ×4 at 0.0848 0.7830 0.3809; neighbours 5 F at 1.82–2.08 Å, 1 O at 2.10 Å
Nb ×4 at 0.4539 0.1129 0.3453; neighbours 1 O at 1.75 Å, 5 F at 1.84–2.20 Å
O ×4 at 0.2867 0.9638 0.3633; neighbours 2 Nb at 1.75–2.10 Å
F ×2 at 0.0000 0.9385 0.2500; neighbours 2 Nb at 2.08 Å
F ×4 at 0.0486 0.1214 0.4212; neighbours 1 Nb at 1.86 Å
F ×4 at 0.1848 0.6499 0.4922; neighbours 1 Nb at 1.82 Å
F ×4 at 0.1460 0.5119 0.3132; neighbours 1 Nb at 1.86 Å
F ×4 at 0.1095 0.6643 0.1253; neighbours 1 Nb at 1.82 Å
F ×4 at 0.3628 0.2526 0.2182; neighbours 2 Nb at 2.01–2.20 Å
F ×4 at 0.4580 0.4404 0.4000; neighbours 1 Nb at 1.84 Å
F ×4 at 0.3950 0.9465 0.0676; neighbours 1 Nb at 1.84 Å
F ×2 at 0.5000 0.8397 0.2500; neighbours 2 Nb at 2.09 Å
Volume 163.8 Å³ per formula unit, formation energy −788 kcal/mol

### Li3Bi5P6O24
Space group P1 (No. 1), 38 atoms in the conventional cell
Cell: a = 8.517 Å, b = 8.668 Å, c = 8.684 Å, α = 108.32 °, β = 110.02 °, γ = 109.05 °
Li ×1 at 0.5091 0.9612 0.7767; neighbours 4 O at 1.93–2.17 Å
Li ×1 at 0.9928 0.2778 0.4845; neighbours 3 O at 1.92–1.94 Å
Li ×1 at 0.6901 0.7343 0.7165; neighbours 4 O at 1.92–2.18 Å
Bi ×1 at 0.8331 0.4893 0.9875; neighbours 6 O at 2.12–2.69 Å
Bi ×1 at 0.5152 0.0136 0.3574; neighbours 6 O at 2.14–2.73 Å
Bi ×1 at 0.3426 0.5019 0.9865; neighbours 6 O at 2.12–2.60 Å
Bi ×1 at 0.1408 0.1598 0.1608; neighbours 6 O at 2.13–2.62 Å
Bi ×1 at 0.0034 0.8442 0.5138; neighbours 6 O at 2.12–2.78 Å
P ×1 at 0.7448 0.8756 0.1201; neighbours 4 O at 1.49–1.56 Å
P ×1 at 0.2529 0.6185 0.3737; neighbours 4 O at 1.49–1.56 Å
P ×1 at 0.1226 0.7572 0.8821; neighbours 4 O at 1.52–1.55 Å
P ×1 at 0.6284 0.3796 0.2566; neighbours 4 O at 1.53–1.55 Å
P ×1 at 0.3679 0.2445 0.6239; neighbours 4 O at 1.52–1.57 Å
P ×1 at 0.8750 0.1286 0.7471; neighbours 4 O at 1.52–1.57 Å
O ×1 at 0.9272 0.0607 0.2683; neighbours 1 P at 1.53 Å, 1 Li at 1.94 Å, 1 Bi at 2.36 Å
O ×1 at 0.9214 0.6983 0.8515; neighbours 1 P at 1.52 Å, 1 Li at 2.10 Å, 1 Bi at 2.51 Å
O ×1 at 0.3386 0.1952 0.4230; neighbours 1 P at 1.57 Å, 2 Bi at 2.17–2.58 Å
O ×1 at 0.8434 0.1564 0.5756; neighbours 1 P at 1.53 Å, 1 Li at 1.92 Å, 1 Bi at 2.36 Å
O ×1 at 0.7342 0.1560 0.8081; neighbours 1 P at 1.52 Å, 1 Li at 1.96 Å, 1 Bi at 2.48 Å
O ×1 at 0.2645 0.9218 0.0832; neighbours 1 P at 1.55 Å, 2 Bi at 2.25–2.62 Å
O ×1 at 0.0934 0.6738 0.3528; neighbours 1 P at 1.56 Å, 2 Bi at 2.21–2.69 Å
O ×1 at 0.3000 0.6409 0.2216; neighbours 1 P at 1.55 Å, 2 Bi at 2.24–2.73 Å
O ×1 at 0.5874 0.8508 0.1786; neighbours 1 P at 1.56 Å, 2 Bi at 2.15–2.57 Å
O ×1 at 0.1528 0.4107 0.3230; neighbours 1 P at 1.55 Å, 1 Bi at 2.13 Å
O ×1 at 0.1631 0.8264 0.7496; neighbours 1 P at 1.54 Å, 1 Bi at 2.12 Å
O ×1 at 0.7879 0.7178 0.1332; neighbours 1 P at 1.55 Å, 2 Bi at 2.22–2.78 Å
O ×1 at 0.4289 0.7365 0.5615; neighbours 1 P at 1.49 Å, 2 Li at 1.93–2.18 Å
O ×1 at 0.5723 0.4100 0.7570; neighbours 1 P at 1.54 Å, 1 Bi at 2.12 Å
O ×1 at 0.6571 0.3531 0.0874; neighbours 1 P at 1.53 Å, 1 Bi at 2.18 Å
O ×1 at 0.1575 0.5894 0.8510; neighbours 1 P at 1.54 Å, 1 Bi at 2.12 Å
O ×1 at 0.4210 0.3450 0.1915; neighbours 1 P at 1.55 Å, 2 Bi at 2.27–2.60 Å
O ×1 at 0.2301 0.3087 0.6562; neighbours 1 P at 1.52 Å, 1 Li at 1.93 Å, 1 Bi at 2.45 Å
O ×1 at 0.7639 0.5752 0.4225; neighbours 1 P at 1.53 Å, 1 Bi at 2.20 Å
O ×1 at 0.8628 0.9397 0.7066; neighbours 1 P at 1.52 Å, 1 Li at 1.95 Å, 1 Bi at 2.46 Å
O ×1 at 0.6607 0.2390 0.3180; neighbours 1 P at 1.54 Å, 1 Bi at 2.14 Å
O ×1 at 0.0792 0.2782 0.9170; neighbours 1 P at 1.57 Å, 2 Bi at 2.16–2.60 Å
O ×1 at 0.6696 0.8581 0.9294; neighbours 1 P at 1.49 Å, 2 Li at 1.92–2.17 Å
O ×1 at 0.3419 0.0723 0.6462; neighbours 1 P at 1.52 Å, 1 Li at 2.17 Å, 1 Bi at 2.47 Å
Volume 499.7 Å³ per formula unit, formation energy −1912 kcal/mol

### YGa3B4O12
Space group R32 (No. 155), 60 atoms in the conventional cell
Cell: a = 9.416 Å, c = 7.398 Å
Y ×3 at 0.0000 0.0000 0.5000; neighbours 12 O at 2.32–3.11 Å
Ga ×9 at 0.4489 0.4489 0.5000; neighbours 6 O at 1.92–1.99 Å
B ×9 at 0.8869 0.2202 0.6667; neighbours 3 O at 1.37 Å
B ×3 at 0.6667 0.3333 0.3333; neighbours 3 O at 1.38 Å
O ×18 at 0.2123 0.0276 0.3171; neighbours 1 B at 1.37 Å, 1 Ga at 1.92 Å, 1 Y at 2.32 Å
O ×9 at 0.8127 0.4794 0.3333; neighbours 1 B at 1.38 Å, 2 Ga at 1.97 Å
O ×9 at 0.7413 0.0746 0.6667; neighbours 1 B at 1.37 Å, 2 Ga at 1.99 Å, 2 Y at 3.11 Å
Volume 189.3 Å³ per formula unit, formation energy −1269 kcal/mol

### BaLa2Ti3O10
Space group Cmcm (No. 63), 64 atoms in the conventional cell
Cell: a = 3.907 Å, b = 28.060 Å, c = 7.659 Å
Ba ×4 at 0.0000 0.7407 0.2500; neighbours 9 O at 2.66–3.54 Å
La ×4 at 0.5000 0.9206 0.2500; neighbours 12 O at 2.48–3.25 Å
La ×4 at 0.0000 0.5733 0.2500; neighbours 12 O at 2.44–2.96 Å
Ti ×4 at 0.0000 0.0000 0.0000; neighbours 6 O at 1.91–1.95 Å
Ti ×8 at 0.0000 0.8525 0.9955; neighbours 6 O at 1.74–2.28 Å
O ×4 at 0.0000 0.5000 0.0000; neighbours 2 Ti at 1.95 Å, 4 La at 2.81–2.94 Å
O ×4 at 0.5000 0.5130 0.2500; neighbours 2 Ti at 1.95 Å, 4 La at 2.58–3.25 Å
O ×4 at 0.5000 0.6252 0.2500; neighbours 2 Ti at 1.98 Å, 2 La at 2.44 Å
O ×4 at 0.0000 0.8545 0.2500; neighbours 2 Ti at 1.95 Å, 2 La at 2.69 Å, 1 Ba at 3.19 Å
O ×8 at 0.0000 0.9327 0.0404; neighbours 2 Ti at 1.91–2.28 Å, 4 La at 2.55–2.96 Å
O ×8 at 0.0000 0.7913 0.9567; neighbours 1 Ti at 1.74 Å, 3 Ba at 2.66 Å
O ×8 at 0.5000 0.8667 0.9932; neighbours 2 Ti at 1.99 Å, 2 La at 2.48–2.51 Å, 1 Ba at 3.54 Å
Volume 209.9 Å³ per formula unit, formation energy −1320 kcal/mol